# Relaxed crystal structures (computed, ±3 kJ/mol per atom)

### Na2CuSmCl6
Space group Fm-3m (No. 225), 40 atoms in the conventional cell
Cell: a = 10.268 Å
Na ×8 at 0.7500 0.2500 0.2500
Sm ×4 at 0.5000 0.5000 0.0000; neighbours 6 Cl at 2.64 Å
Cu ×4 at 0.0000 0.5000 0.0000; neighbours 6 Cl at 2.49 Å
Cl ×24 at 0.7575 0.5000 0.0000; neighbours 1 Cu at 2.49 Å, 1 Sm at 2.64 Å
Volume 270.6 Å³ per formula unit, formation energy -1792 kJ/mol
Same arrangement of atoms: Na2AgVF6, RbK2SbI6

---

### Na2CuTbCl6
Space group Fm-3m (No. 225), 40 atoms in the conventional cell
Cell: a = 10.196 Å
Na ×8 at 0.2500 0.7500 0.7500
Tb ×4 at 0.5000 0.0000 0.0000; neighbours 6 Cl at 2.61 Å
Cu ×4 at 0.0000 0.5000 0.5000; neighbours 6 Cl at 2.49 Å
Cl ×24 at 0.7556 0.0000 0.0000; neighbours 1 Cu at 2.49 Å, 1 Tb at 2.61 Å
Volume 265.0 Å³ per formula unit, formation energy -1806 kJ/mol

---

### Na2CuTmCl6
Space group Fm-3m (No. 225), 40 atoms in the conventional cell
Cell: a = 10.107 Å
Na ×8 at 0.7500 0.2500 0.7500
Tm ×4 at 0.5000 0.0000 0.0000; neighbours 6 Cl at 2.56 Å
Cu ×4 at 0.0000 0.0000 0.0000; neighbours 6 Cl at 2.49 Å
Cl ×24 at 0.7535 0.0000 0.0000; neighbours 1 Cu at 2.49 Å, 1 Tm at 2.56 Å
Volume 258.1 Å³ per formula unit, formation energy -1823 kJ/mol
Same arrangement of atoms: Na2AgSbF6, Na2TlNiF6

---

### CuNdNb2ClO7
Space group P4/mmm (No. 123), 12 atoms in the conventional cell
Cell: a = 3.834 Å, c = 11.652 Å
Nd ×1 at 0.0000 0.0000 0.0000; neighbours 12 O at 2.60–2.71 Å
Nb ×2 at 0.5000 0.5000 0.1900; neighbours 6 O at 1.77–2.21 Å
Cu ×1 at 0.5000 0.5000 0.5000; neighbours 2 O at 1.84 Å, 4 Cl at 2.71 Å
Cl ×1 at 0.0000 0.0000 0.5000; neighbours 4 Cu at 2.71 Å
O ×4 at 0.5000 0.0000 0.1507; neighbours 2 Nb at 1.97 Å, 2 Nd at 2.60 Å
O ×2 at 0.5000 0.5000 0.3420; neighbours 1 Nb at 1.77 Å, 1 Cu at 1.84 Å
O ×1 at 0.5000 0.5000 0.0000; neighbours 2 Nb at 2.21 Å, 4 Nd at 2.71 Å
Volume 171.3 Å³ per formula unit, formation energy -3053 kJ/mol